Crystal structures of Sb2Te2Se (computed, from a machine-learned potential, ±7 meV/atom)

a) R-3m, 148.5 Å³ per formula unit, energy above the lowest 0 meV/atom; a = 4.161 Å, c = 29.708 Å
   Sb (0.000, 0.000, 0.107): 3 Te at 2.97 Å, 3 Se at 2.99 Å
   Te (0.000, 0.000, 0.285): 3 Sb at 2.97 Å
   Se (0.333, 0.667, 0.167): 6 Sb at 2.99 Å

b) R3m, 148.0 Å³ per formula unit, energy above the lowest 38 meV/atom; a = 4.170 Å, c = 29.479 Å
   Sb (0.333, 0.667, 0.067): 6 Te at 2.97–3.16 Å
   Sb (0.333, 0.667, 0.264): 3 Se at 2.82 Å, 3 Te at 3.11 Å
   Te (0.667, 0.333, 0.126): 3 Sb at 2.97 Å
   Te (0.667, 0.333, 0.331): 6 Sb at 3.11–3.16 Å
   Se (0.000, 0.000, 0.214): 3 Sb at 2.82 Å

Crystal structures of Sb2TeSe2 (±3 kJ/mol)

1) R3m, 139.5 Å³ per formula unit, energy above the lowest 0.0 kJ/mol; a = 4.085 Å, c = 28.957 Å
   Sb (0.333, 0.667, 0.275): 6 Se at 2.80–2.97 Å
   Sb (0.333, 0.667, 0.067): 3 Te at 2.95 Å, 3 Se at 3.00 Å
   Te (0.667, 0.333, 0.128): 3 Sb at 2.95 Å
   Se (0.000, 0.000, 0.003): 6 Sb at 2.97–3.00 Å
   Se (0.000, 0.000, 0.222): 3 Sb at 2.80 Å

2) R-3m, 139.5 Å³ per formula unit, energy above the lowest 20.8 kJ/mol; a = 4.084 Å, c = 28.974 Å
   Sb (0.000, 0.000, 0.404): 3 Se at 2.80 Å, 3 Te at 3.13 Å
   Te (0.333, 0.667, 0.667): 6 Sb at 3.13 Å
   Se (0.333, 0.667, 0.456): 3 Sb at 2.80 Å

Crystal structures of Sb3IO4 (±1.2 kcal/mol)

1) P2_1/c, 163.8 Å³ per formula unit, energy above the lowest 0.0 kcal/mol
   Sb: 3 to 4 O at 1.95–2.27 Å, 0 to 1 I at 3.33 Å
   I: 1 Sb at 3.33 Å
   O: 2 to 3 Sb at 1.95–2.27 Å
2) Pna2_1, 163.8 Å³ per formula unit, energy above the lowest 0.0 kcal/mol
   Sb: 3 to 4 O at 1.95–2.27 Å, 0 to 1 I at 3.32 Å
   I: 0 to 1 Sb at 3.32 Å
   O: 2 to 3 Sb at 1.95–2.27 Å
3) P2_1/c, 181.0 Å³ per formula unit, energy above the lowest 22.5 kcal/mol
   Sb: 2 to 3 O at 1.94–2.37 Å, 0 to 1 I at 2.86 Å
   I: 1 Sb at 2.86 Å
   O: 2 to 3 Sb at 1.94–2.37 Å

Crystal structures of Sb3O7 (±6 kJ/mol)

1) Imma, 133.5 Å³ per formula unit, relative energy 97.7 kJ/mol
   Sb: 6 O at 1.91–2.18 Å
   O: 2 to 3 Sb at 1.91–2.18 Å

2) P1, 136.9 Å³ per formula unit, relative energy 0.0 kJ/mol
   Sb: 4 to 6 O at 1.83–2.21 Å
   O: 2 to 3 Sb at 1.83–2.21 Å

Crystal structures of Sb4O5F2 (±7 meV/atom)

A) Pnma, 170.7 Å³ per formula unit, relative energy 12 meV/atom; a = 9.104 Å, b = 7.682 Å, c = 9.762 Å
   Sb: 0 to 1 F at 1.98–2.23 Å, 2 to 3 O at 1.97–2.17 Å
   O: 2 to 3 Sb at 1.97–2.17 Å
   F: 1 to 2 Sb at 1.98–2.23 Å

B) P1, 187.6 Å³ per formula unit, relative energy 14 meV/atom; a = 4.818 Å, b = 5.861 Å, c = 13.340 Å, α = 84.9 °, β = 90.0 °, γ = 89.8 °
   Sb: 3 to 4 O at 1.92–2.29 Å, 0 to 1 F at 2.03–2.06 Å
   O: 2 to 3 Sb at 1.92–2.29 Å
   F: 1 Sb at 2.03–2.06 Å

C) P1, 194.2 Å³ per formula unit, relative energy 0 meV/atom; a = 5.526 Å, b = 11.260 Å, c = 13.977 Å, α = 67.7 °, β = 78.9 °, γ = 76.3 °
   Sb: 2 to 3 O at 1.93–2.43 Å, 0 to 1 F at 2.01–2.06 Å
   O: 2 to 3 Sb at 1.93–2.43 Å
   F: 1 Sb at 2.01–2.06 Å

Crystal structures of Sb5S3O5 (±8 kJ/mol)

A) P1, 280.6 Å³ per formula unit, energy above the lowest 4.7 kJ/mol
   Sb: 0 to 4 O at 1.89–2.43 Å, 0 to 3 S at 2.36–2.89 Å
   S: 1 to 2 Sb at 2.36–2.89 Å, 0 to 1 S at 2.09 Å
   O: 2 to 3 Sb at 1.89–2.43 Å

B) C2, 278.8 Å³ per formula unit, energy above the lowest 0.0 kJ/mol
   Sb: 0 to 4 O at 1.91–2.33 Å, 0 to 3 S at 2.35–2.52 Å
   S: 1 to 2 Sb at 2.35–2.52 Å, 0 to 1 S at 2.09 Å
   O: 2 to 3 Sb at 1.91–2.33 Å